# Relaxed crystal structures (calculated, from a machine-learned potential, ±3 kJ/mol per atom)

### PtP4BrO10
Space group P2_1/c (No. 14), 64 atoms in the conventional cell
Cell: a = 8.845 Å, b = 8.152 Å, c = 13.198 Å, β = 100.59 °
P ×4 at 0.3369 0.6422 0.7251; neighbours 4 O at 1.46–1.61 Å
P ×4 at 0.2702 0.8328 0.8981; neighbours 3 O at 1.44–1.55 Å, 1 Br at 2.34 Å
P ×4 at 0.8455 0.6420 0.2472; neighbours 4 O at 1.44–1.64 Å
P ×4 at 0.7849 0.5132 0.0434; neighbours 3 O at 1.45–1.61 Å, 1 Pt at 2.24 Å
Pt ×4 at 0.5608 0.5997 0.0804; neighbours 3 O at 2.02–2.37 Å, 1 P at 2.24 Å, 1 Br at 2.42 Å
Br ×4 at 0.5366 0.8177 0.9538; neighbours 1 P at 2.34 Å, 1 Pt at 2.42 Å
O ×4 at 0.3856 0.7150 0.6348; neighbours 1 P at 1.46 Å, 1 Pt at 2.37 Å
O ×4 at 0.4582 0.5580 0.8047; neighbours 1 P at 1.52 Å, 1 Pt at 2.02 Å
O ×4 at 0.2194 0.9929 0.9227; neighbours 1 P at 1.44 Å
O ×4 at 0.2683 0.7912 0.7832; neighbours 2 P at 1.55–1.61 Å
O ×4 at 0.2154 0.6838 0.9542; neighbours 2 P at 1.55–1.61 Å
O ×4 at 0.6960 0.7300 0.2060; neighbours 1 P at 1.51 Å, 1 Pt at 2.14 Å
O ×4 at 0.9747 0.7237 0.3098; neighbours 1 P at 1.44 Å
O ×4 at 0.8025 0.4770 0.3065; neighbours 2 P at 1.57–1.64 Å
O ×4 at 0.8227 0.5736 0.9480; neighbours 1 P at 1.45 Å
O ×4 at 0.8967 0.5581 0.1464; neighbours 2 P at 1.57–1.63 Å
Volume 233.9 Å³ per formula unit, formation energy −2710 kJ/mol

---

### Sr5P3BrO12
Space group P6_3/m (No. 176), 42 atoms in the conventional cell
Cell: a = 9.921 Å, c = 7.170 Å
Sr ×6 at 0.7371 0.7447 0.2500; neighbours 6 O at 2.40–2.91 Å, 2 Br at 3.13 Å
Sr ×4 at 0.6667 0.3333 0.9983; neighbours 9 O at 2.56–2.84 Å
P ×6 at 0.3719 0.9629 0.7500; neighbours 4 O at 1.54 Å
Br ×2 at 0.0000 0.0000 0.0000; neighbours 6 Sr at 3.13 Å
O ×12 at 0.2675 0.9086 0.9240; neighbours 1 P at 1.54 Å, 3 Sr at 2.50–2.84 Å
O ×6 at 0.5348 0.1235 0.2500; neighbours 1 P at 1.54 Å, 3 Sr at 2.40–2.56 Å
O ×6 at 0.4817 0.1407 0.7500; neighbours 1 P at 1.54 Å, 3 Sr at 2.59–2.91 Å
Volume 305.6 Å³ per formula unit, formation energy −6588 kJ/mol
Same arrangement of atoms: Ba5Mn3ClO12, Pb5V3O12F, Ba5V3ClO12, Ca5P3ClO12

---

### PbBr2O6
Space group Pbcn (No. 60), 36 atoms in the conventional cell
Cell: a = 14.752 Å, b = 6.044 Å, c = 6.111 Å
Pb ×4 at 0.5000 0.2714 0.7500; neighbours 8 O at 2.54–2.78 Å
Br ×8 at 0.6569 0.2176 0.2230; neighbours 3 O at 1.62–1.69 Å
O ×8 at 0.5849 0.6045 0.6010; neighbours 1 Br at 1.69 Å, 2 Pb at 2.54–2.59 Å
O ×8 at 0.5901 0.9025 0.9113; neighbours 1 Br at 1.68 Å, 2 Pb at 2.67–2.78 Å
O ×8 at 0.7275 0.6285 0.8578; neighbours 1 Br at 1.62 Å
Volume 136.2 Å³ per formula unit, formation energy −158 kJ/mol

# Relaxed crystal structure (±0.7 kcal/mol per atom)

### PbBr2O6
Space group C2/c (No. 15), 36 atoms in the conventional cell
Cell: a = 12.134 Å, b = 7.525 Å, c = 8.268 Å, β = 130.08 °
Pb ×4; neighbours 10 O at 2.56–3.02 Å
Br ×8; neighbours 3 O at 1.65 Å
O ×8; neighbours 1 Br at 1.65 Å, 2 Pb at 2.70–2.83 Å
O ×8; neighbours 1 Br at 1.66 Å, 1 Pb at 2.61 Å
O ×8; neighbours 1 Br at 1.66 Å, 2 Pb at 2.56–3.02 Å
Volume 144.4 Å³ per formula unit, formation energy -41 kcal/mol